# Isostructural TCu2SiSe4, T = Zn, Cd and Hg, Pmn2_1 (No. 31) (calculated, ±0.03 eV/atom)

compound: ZnCu2SiSe4, CdCu2SiSe4, HgCu2SiSe4
a (Å): 7.702, 7.959, 7.951
b (Å): 6.770, 6.790, 6.788
c (Å): 6.433, 6.538, 6.550
volume per formula unit (Å³): 167.7, 176.7, 176.8
T–Se distance (Å): 2.43, 2.61, 2.62
energy of formation (eV/atom): -0.570, -0.537, -0.420

# Isostructural JCu2SnS4, J = Zn, Cd and Hg, I-42m (No. 121) (±3 kJ/mol per atom)

ZnCu2SnS4: a 5.393 Å; c 10.866 Å; energy of formation -484 kJ/mol. CdCu2SnS4: a 5.573 Å; c 10.801 Å; energy of formation -438 kJ/mol. HgCu2SnS4: a 5.563 Å; c 10.855 Å; energy of formation -333 kJ/mol.

# Isostructural CdG4S7, G = Dy, Ho, Er and Tm, Cm (No. 8) (±0.7 kcal/mol per atom)

| compound | a (Å) | b (Å) | c (Å) | β (°) | volume per formula unit (Å³) | G–S distance (Å) | formation energy (kcal/mol) |
| --- | --- | --- | --- | --- | --- | --- | --- |
| CdDy4S7 | 12.626 | 3.813 | 11.465 | 105.7 | 265.7 | 2.65 | -580 |
| CdHo4S7 | 12.583 | 3.794 | 11.444 | 105.7 | 263.0 | 2.64 | -581 |
| CdEr4S7 | 12.545 | 3.779 | 11.422 | 105.7 | 260.7 | 2.63 | -582 |
| CdTm4S7 | 12.511 | 3.761 | 11.404 | 105.7 | 258.3 | 2.62 | -574 |

# Isostructural CdGN2, G = Si, Ge and Sn, Pna2_1 (No. 33) (±5 kJ/mol per atom)

- CdSiN2: a 5.367 Å, b 6.677 Å, c 5.226 Å, volume per formula unit 46.8 Å³, G–N distance 1.73 Å, formation energy from the elements -271 kJ/mol
- CdGeN2: a 5.595 Å, b 6.856 Å, c 5.398 Å, volume per formula unit 51.8 Å³, G–N distance 1.84 Å, formation energy from the elements -38 kJ/mol
- CdSnN2: a 6.033 Å, b 7.134 Å, c 5.695 Å, volume per formula unit 61.3 Å³, G–N distance 2.05 Å, formation energy from the elements 51 kJ/mol